Crystal structures (calculated, from a machine-learned potential, ±0.7 kcal/mol per atom)

K2NaTaCl6
Space group Fm-3m (No. 225), 40 atoms in the conventional cell
Cell: a = 10.199 Å
K ×8; neighbours 12 Cl at 3.61 Å
Na ×4; neighbours 6 Cl at 2.64 Å
Ta ×4; neighbours 6 Cl at 2.46 Å
Cl ×24; neighbours 1 Ta at 2.46 Å, 1 Na at 2.64 Å, 4 K at 3.61 Å
Volume 265.3 Å³ per formula unit, formation energy -419 kcal/mol
Same arrangement of atoms: NaTl2GaF6, Ba2EuBiO6, Cs2DyAuCl6, Eu2BiNbO6

---

K2NaTbCl6
Space group Fm-3m (No. 225), 40 atoms in the conventional cell
Cell: a = 10.525 Å
K ×8; neighbours 12 Cl at 3.72 Å
Na ×4; neighbours 6 Cl at 2.65 Å
Tb ×4; neighbours 6 Cl at 2.61 Å
Cl ×24; neighbours 1 Tb at 2.61 Å, 1 Na at 2.65 Å, 4 K at 3.72 Å
Volume 291.5 Å³ per formula unit, formation energy -546 kcal/mol
Same arrangement of atoms: Cs2NaBiCl6, Ba2YMoO6, Ba2LuBiO6, Ca2GaVO6

---

K2NaTlCl6
Space group Fm-3m (No. 225), 40 atoms in the conventional cell
Cell: a = 10.363 Å
K ×8; neighbours 12 Cl at 3.66 Å
Na ×4; neighbours 6 Cl at 2.64 Å
Tl ×4; neighbours 6 Cl at 2.54 Å
Cl ×24; neighbours 1 Tl at 2.54 Å, 1 Na at 2.64 Å, 4 K at 3.66 Å
Volume 278.2 Å³ per formula unit, formation energy -380 kcal/mol
Same arrangement of atoms: Rb2LiBiI6, K2AgPrCl6, Ca2PdWO6, Rb2NaPrBr6

---

K2NaTmCl6
Space group Fm-3m (No. 225), 40 atoms in the conventional cell
Cell: a = 10.439 Å
K ×8; neighbours 12 Cl at 3.69 Å
Na ×4; neighbours 6 Cl at 2.65 Å
Tm ×4; neighbours 6 Cl at 2.57 Å
Cl ×24; neighbours 1 Tm at 2.57 Å, 1 Na at 2.65 Å, 4 K at 3.69 Å
Volume 284.4 Å³ per formula unit, formation energy -550 kcal/mol
Same arrangement of atoms: Ba2EuBiO6, Sr2NiPrO6, Rb2AgBiF6, Sr2CeHfO6